Crystal structures (computed, from a machine-learned potential, ±0.03 eV per atom)

CaMgSi2O6
Space group C2/c (No. 15), 40 atoms in the conventional cell
Cell: a = 9.715 Å, b = 8.875 Å, c = 5.232 Å, β = 105.78 °
Ca ×4 at 0.0000 0.6983 0.2500
Mg ×4 at 0.0000 0.0911 0.2500
Si ×8 at 0.7862 0.5937 0.7293
O ×8 at 0.1490 0.5182 0.0055
O ×8 at 0.1386 0.7507 0.6804
O ×8 at 0.3845 0.4124 0.3579
Volume 108.5 Å³ per formula unit, formation energy -33.45 eV per formula unit

---

Ca3Mg5Si8O24
Space group P1 (No. 1), 40 atoms in the conventional cell
Cell: a = 5.226 Å, b = 6.568 Å, c = 13.084 Å, α = 90.37 °, β = 100.97 °, γ = 102.02 °
Ca ×1 at 0.6005 0.6975 0.3515
Ca ×1 at 0.3985 0.3036 0.6494
Ca ×1 at 0.9035 0.2988 0.1523
Mg ×1 at 0.7920 0.0896 0.5478
Mg ×1 at 0.3019 0.0974 0.0456
Mg ×1 at 0.7080 0.9099 0.9517
Mg ×1 at 0.2018 0.9080 0.4569
Mg ×1 at 0.1251 0.7457 0.8706
Si ×1 at 0.8590 0.6182 0.5985
Si ×1 at 0.3673 0.6188 0.0961
Si ×1 at 0.0485 0.1967 0.8079
Si ×1 at 0.5362 0.1909 0.3103
Si ×1 at 0.6473 0.3848 0.8989
Si ×1 at 0.1293 0.3789 0.4034
Si ×1 at 0.4448 0.7982 0.6928
Si ×1 at 0.9619 0.8079 0.1892
O ×1 at 0.1617 0.6201 0.6642
O ×1 at 0.6726 0.6301 0.1641
O ×1 at 0.8042 0.3181 0.8095
O ×1 at 0.3085 0.3325 0.3146
O ×1 at 0.3373 0.3728 0.8345
O ×1 at 0.8261 0.3681 0.3322
O ×1 at 0.6793 0.6646 0.6863
O ×1 at 0.1905 0.6678 0.1839
O ×1 at 0.7265 0.3872 0.5533
O ×1 at 0.2363 0.3865 0.0560
O ×1 at 0.0222 0.1100 0.6927
O ×1 at 0.5113 0.1076 0.1939
O ×1 at 0.7998 0.6198 0.9332
O ×1 at 0.2592 0.6121 0.4435
O ×1 at 0.4521 0.8686 0.8108
O ×1 at 0.9853 0.8907 0.3051
O ×1 at 0.8670 0.7966 0.5155
O ×1 at 0.3745 0.7945 0.0114
O ×1 at 0.0458 0.0265 0.8963
O ×1 at 0.5371 0.0265 0.3994
O ×1 at 0.6370 0.2125 0.9857
O ×1 at 0.1232 0.2008 0.4854
O ×1 at 0.4563 0.9704 0.6066
O ×1 at 0.9607 0.9708 0.0990
Volume 430.7 Å³ per formula unit, formation energy -132.29 eV per formula unit

---

Ca2MgSi2O7
Space group P2_1/c (No. 14), 48 atoms in the conventional cell
Cell: a = 9.088 Å, b = 7.689 Å, c = 9.802 Å, β = 121.43 °
Ca ×4 at 0.9189 0.5539 0.6990
Ca ×4 at 0.4296 0.7173 0.4739
Mg ×4 at 0.7152 0.8951 0.3881
Si ×4 at 0.8863 0.2705 0.9182
Si ×4 at 0.6611 0.9589 0.7878
O ×4 at 0.6795 0.7289 0.2248
O ×4 at 0.4955 0.5614 0.8597
O ×4 at 0.8407 0.0706 0.8407
O ×4 at 0.3571 0.0509 0.0558
O ×4 at 0.7499 0.0952 0.2838
O ×4 at 0.0680 0.3153 0.9331
O ×4 at 0.8740 0.2729 0.0757
Volume 146.1 Å³ per formula unit, formation energy -40.35 eV per formula unit

---

Ca2Mg5Si8O24
Space group C2/m (No. 12), 78 atoms in the conventional cell
Cell: a = 9.936 Å, b = 18.179 Å, c = 5.195 Å, β = 105.18 °
Ca ×4 at 0.5000 0.2165 0.0000
Mg ×4 at 0.5000 0.4002 0.0000
Mg ×4 at 0.5000 0.3209 0.5000
Mg ×2 at 0.0000 0.0000 0.5000
Si ×8 at 0.7770 0.4162 0.7966
Si ×8 at 0.7887 0.3284 0.3073
O ×8 at 0.6107 0.4112 0.7039
O ×8 at 0.6204 0.3251 0.2267
O ×4 at 0.5668 0.5000 0.1217
O ×8 at 0.8679 0.2536 0.2900
O ×8 at 0.8466 0.3639 0.6093
O ×8 at 0.8400 0.3834 0.0952
O ×4 at 0.8289 0.5000 0.7812
Volume 452.8 Å³ per formula unit, formation energy -123.65 eV per formula unit

---

Ca3MgSi2O8
Space group P2_1/c (No. 14), 56 atoms in the conventional cell
Cell: a = 9.314 Å, b = 5.274 Å, c = 13.222 Å, β = 92.19 °
Ca ×4 at 0.0759 0.7636 0.4031
Ca ×4 at 0.2797 0.1766 0.7423
Ca ×4 at 0.5732 0.2735 0.4204
Mg ×4 at 0.2461 0.2417 0.4955
Si ×4 at 0.5938 0.2735 0.1418
Si ×4 at 0.8975 0.2716 0.3674
O ×4 at 0.6862 0.5290 0.1274
O ×4 at 0.8013 0.0853 0.4369
O ×4 at 0.4332 0.6894 0.2443
O ×4 at 0.3248 0.5413 0.4160
O ×4 at 0.9028 0.3618 0.7585
O ×4 at 0.5588 0.7951 0.4237
O ×4 at 0.1759 0.4478 0.6250
O ×4 at 0.9473 0.7162 0.5721
Volume 162.3 Å³ per formula unit, formation energy -47.39 eV per formula unit

---

CaMg6TiO8
Space group P4/mmm (No. 123), 16 atoms in the conventional cell
Cell: a = 4.330 Å, c = 8.634 Å
Ca ×1 at 0.0000 0.0000 0.0000
Mg ×1 at 0.5000 0.5000 0.0000
Mg ×1 at 0.5000 0.5000 0.5000
Mg ×4 at 0.5000 0.0000 0.7460
Ti ×1 at 0.0000 0.0000 0.5000
O ×2 at 0.0000 0.0000 0.7426
O ×2 at 0.5000 0.5000 0.7489
O ×2 at 0.5000 0.0000 0.0000
O ×2 at 0.5000 0.0000 0.5000
Volume 161.9 Å³ per formula unit, formation energy -46.87 eV per formula unit